# Relaxed crystal structure (calculated, machine-learned potential, ±0.03 eV per atom)

### MgCuFeS2
Space group R3m (No. 160), 15 atoms in the conventional cell
Cell: a = 3.544 Å, c = 22.828 Å
Mg ×3 at 0.6667 0.3333 0.2108; neighbours 3 S at 2.55 Å
Fe ×3 at 0.0000 0.0000 0.0095; neighbours 6 S at 2.49–2.53 Å
Cu ×3 at 0.0000 0.0000 0.1253; neighbours 3 S at 2.39 Å
S ×3 at 0.0000 0.0000 0.2773; neighbours 3 Fe at 2.53 Å, 3 Mg at 2.55 Å
S ×3 at 0.6667 0.3333 0.0715; neighbours 3 Cu at 2.39 Å, 3 Fe at 2.49 Å
Volume 82.8 Å³ per formula unit, formation energy -2.10 eV per formula unit